# Crystal structures of IrNb3S8 (computed, ±1.9 kcal/mol)

A) C2/c, 225.8 Å³ per formula unit, energy above the lowest 0.1 kcal/mol
   Nb: 6 S at 2.38–2.57 Å
   Ir: 6 S at 2.40 Å
   S: 0 to 1 Ir at 2.40 Å, 2 to 3 Nb at 2.38–2.57 Å

B) P1, 225.9 Å³ per formula unit, energy above the lowest 0.0 kcal/mol
   Nb: 6 S at 2.38–2.57 Å
   Ir: 6 S at 2.40–2.42 Å
   S: 0 to 1 Ir at 2.40–2.42 Å, 2 to 3 Nb at 2.38–2.57 Å

---

# Crystal structures of NbIr3 (±0.6 kcal/mol)

1) Pm-3m, 58.4 Å³ per formula unit, energy above the lowest 1.2 kcal/mol; a = 3.881 Å
   Nb (0.500, 0.500, 0.500): 12 Ir at 2.74 Å, 6 Nb at 3.88 Å
   Ir (0.000, 0.000, 0.500): 4 Nb at 2.74 Å, 8 Ir at 2.74 Å
2) P6_3/mmc, 58.5 Å³ per formula unit, energy above the lowest 0.0 kcal/mol; a = 5.519 Å, c = 4.433 Å
   Nb (0.333, 0.667, 0.750): 12 Ir at 2.74–2.76 Å, 6 Nb at 3.88 Å
   Ir (0.164, 0.328, 0.250): 8 Ir at 2.72–2.80 Å, 4 Nb at 2.74–2.76 Å

---

# Crystal structures of NbIr (±7 meV/atom)

A) Pmma, 31.3 Å³ per formula unit, relative energy 3 meV/atom; a = 13.695 Å, b = 2.846 Å, c = 4.820 Å
   Nb (0.750, 0.000, 0.544): 8 Ir at 2.76–2.84 Å, 10 Nb at 2.85–4.06 Å
   Nb (0.084, 0.000, 0.829): 8 Ir at 2.75–2.81 Å, 10 Nb at 2.84–4.06 Å
   Ir (0.750, 0.500, 0.036): 8 Nb at 2.75–2.84 Å, 4 Ir at 2.85–2.88 Å
   Ir (0.083, 0.500, 0.327): 8 Nb at 2.77–2.81 Å, 4 Ir at 2.81–2.88 Å

B) P4/mmm, 31.3 Å³ per formula unit, relative energy 0 meV/atom; a = 2.848 Å, c = 3.854 Å
   Nb (0.500, 0.500, 0.500): 8 Ir at 2.79 Å, 10 Nb at 2.85–4.03 Å
   Ir (0.000, 0.000, 0.000): 8 Nb at 2.79 Å, 4 Ir at 2.85 Å

---

# Crystal structures of IrNb3Se8

a) C2/c, 255.7 Å³ per formula unit, energy above the lowest 1 meV/atom; a = 11.911 Å, b = 6.912 Å, c = 13.745 Å, β = 115.4 °
   Nb: 6 Se at 2.50–2.68 Å
   Ir: 6 Se at 2.52 Å
   Se: 0 to 1 Ir at 2.52 Å, 2 to 3 Nb at 2.50–2.68 Å
b) Cc, 255.7 Å³ per formula unit, energy above the lowest 0 meV/atom; a = 11.968 Å, b = 6.885 Å, c = 13.695 Å, β = 115.0 °
   Nb: 6 Se at 2.51–2.69 Å
   Ir: 6 Se at 2.53 Å
   Se: 0 to 1 Ir at 2.53 Å, 2 to 3 Nb at 2.51–2.69 Å
c) P1, 256.2 Å³ per formula unit, energy above the lowest 0 meV/atom; a = 6.882 Å, b = 6.890 Å, c = 7.093 Å, α = 61.3 °, β = 75.6 °, γ = 60.3 °
   Nb: 6 Se at 2.50–2.68 Å
   Ir: 6 Se at 2.53 Å
   Se: 2 to 3 Nb at 2.50–2.68 Å, 0 to 1 Ir at 2.53 Å

---

# Crystal structures of Ba6MgIrNb2Cl2O12 (±4 kcal/mol)

A) Cm, 465.0 Å³ per formula unit, relative energy 61.5 kcal/mol; a = 10.702 Å, b = 5.811 Å, c = 15.197 Å, β = 100.3 °
   Ba: 3 to 11 O at 2.37–3.49 Å, 0 to 3 Cl at 3.08–3.31 Å
   Mg: 5 O at 1.89–2.18 Å
   Nb: 6 O at 1.88–2.31 Å, 0 to 1 Ir at 2.60 Å
   Ir: 6 O at 2.12–2.37 Å, 1 Nb at 2.60 Å
   Cl: 4 Ba at 3.08–3.31 Å
   O: 0 to 1 Ir at 2.12–2.37 Å, 0 to 1 Mg at 1.89–2.18 Å, 1 Nb at 1.88–2.31 Å, 3 to 4 Ba at 2.37–3.49 Å
B) P1, 459.2 Å³ per formula unit, relative energy 35.2 kcal/mol; a = 5.873 Å, b = 5.875 Å, c = 15.402 Å, α = 94.3 °, β = 90.1 °, γ = 119.8 °
   Ba: 3 to 10 O at 2.52–3.49 Å, 0 to 4 Cl at 3.08–3.66 Å
   Mg: 5 O at 2.00–2.07 Å
   Nb: 6 O at 1.88–2.30 Å
   Ir: 6 O at 2.07–2.14 Å
   Cl: 5 Ba at 3.08–3.66 Å
   O: 0 to 1 Ir at 2.07–2.14 Å, 1 Nb at 1.88–2.30 Å, 2 to 4 Ba at 2.52–3.49 Å, 0 to 1 Mg at 2.00–2.07 Å
C) P1, 468.2 Å³ per formula unit, relative energy 0.0 kcal/mol; a = 5.826 Å, b = 6.135 Å, c = 14.986 Å, α = 96.3 °, β = 90.2 °, γ = 118.2 °
   Ba: 3 to 11 O at 2.54–3.57 Å, 0 to 3 Cl at 3.05–3.37 Å
   Mg: 5 O at 2.03–2.10 Å
   Nb: 6 O at 1.87–2.27 Å
   Ir: 4 O at 1.98–2.06 Å
   Cl: 4 Ba at 3.05–3.37 Å
   O: 0 to 1 Ir at 1.98–2.06 Å, 0 to 1 Mg at 2.03–2.10 Å, 1 Nb at 1.87–2.27 Å, 3 to 4 Ba at 2.54–3.57 Å
D) C2/m, 452.0 Å³ per formula unit, relative energy 69.5 kcal/mol; a = 10.263 Å, b = 5.915 Å, c = 14.890 Å, β = 90.1 °
   Ba: 3 to 12 O at 2.52–3.10 Å, 0 to 4 Cl at 3.13–3.54 Å
   Nb: 6 O at 1.86–2.21 Å, 1 Ir at 2.77 Å
   Ir: 6 O at 2.00–2.03 Å, 2 Nb at 2.77 Å
   Cl: 5 Ba at 3.13–3.54 Å
   O: 0 to 1 Ir at 2.00–2.03 Å, 1 Nb at 1.86–2.21 Å, 4 Ba at 2.52–3.10 Å

---

# Crystal structures of Nd3IrO7 (±7 meV/atom)

1) Cmcm, 147.6 Å³ per formula unit, relative energy 4 meV/atom; a = 10.842 Å, b = 7.298 Å, c = 7.461 Å
   Nd: 8 to 9 O at 2.26–3.34 Å
   Ir: 6 O at 1.97–1.99 Å
   O: 0 to 2 Ir at 1.97–1.99 Å, 2 to 4 Nd at 2.26–3.34 Å

2) P2_1/c, 148.0 Å³ per formula unit, relative energy 0 meV/atom; a = 6.557 Å, b = 7.429 Å, c = 13.062 Å, β = 111.5 °
   Nd: 7 to 8 O at 2.26–3.24 Å
   Ir: 6 O at 1.92–2.03 Å
   O: 0 to 2 Ir at 1.92–2.03 Å, 2 to 4 Nd at 2.26–3.24 Å